Relaxed crystal structures (computed, from a machine-learned potential, ±0.03 eV per atom)

CeEr4S7
Space group Cm (No. 8), 24 atoms in the conventional cell
Cell: a = 12.856 Å, b = 3.792 Å, c = 11.558 Å, β = 104.74 °
Ce ×2 at 0.1128 0.0000 0.4190; neighbours 6 S at 2.77–2.90 Å
Er ×2 at 0.2998 0.0000 0.1846; neighbours 7 S at 2.70–2.90 Å
Er ×2 at 0.1979 0.5000 0.8124; neighbours 7 S at 2.70–2.93 Å
Er ×2 at 0.3873 0.5000 0.5833; neighbours 6 S at 2.63–2.81 Å
Er ×2 at 0.4982 0.5000 0.9967; neighbours 6 S at 2.64–2.73 Å
S ×2 at 0.4527 0.5000 0.2069; neighbours 3 Er at 2.64–2.70 Å, 1 Ce at 2.77 Å
S ×2 at 0.0436 0.0000 0.7858; neighbours 4 Er at 2.65–2.70 Å
S ×2 at 0.1556 0.5000 0.0497; neighbours 5 Er at 2.73–2.93 Å
S ×2 at 0.3403 0.0000 0.9488; neighbours 5 Er at 2.73–2.90 Å
S ×2 at 0.2633 0.0000 0.6537; neighbours 4 Er at 2.73–2.91 Å, 1 Ce at 2.90 Å
S ×2 at 0.2518 0.5000 0.3507; neighbours 3 Er at 2.81–2.87 Å, 2 Ce at 2.85 Å
S ×2 at 0.4967 0.0000 0.5086; neighbours 2 Er at 2.63 Å, 2 Ce at 2.77 Å
Volume 272.4 Å³ per formula unit, formation energy -28.45 eV per formula unit

---

Ce4Er11S22
Space group C2/m (No. 12), 74 atoms in the conventional cell
Cell: a = 38.810 Å, b = 3.937 Å, c = 11.263 Å, β = 91.89 °
Ce ×4 at 0.3674 0.0000 0.3504; neighbours 8 S at 2.90–3.29 Å
Ce ×4 at 0.1046 0.0000 0.0117; neighbours 8 S at 2.91–3.03 Å
Er ×4 at 0.4616 0.0000 0.2718; neighbours 6 S at 2.62–2.75 Å
Er ×4 at 0.0698 0.0000 0.3591; neighbours 6 S at 2.64–2.75 Å
Er ×4 at 0.2640 0.0000 0.3514; neighbours 6 S at 2.63–2.74 Å
Er ×4 at 0.2979 0.5000 0.0574; neighbours 7 S at 2.68–2.86 Å
Er ×2 at 0.0000 0.0000 0.0000; neighbours 6 S at 2.70–2.72 Å
Er ×4 at 0.1585 0.5000 0.3006; neighbours 6 S at 2.63–2.77 Å
S ×4 at 0.0931 0.5000 0.2113; neighbours 3 Er at 2.70–2.75 Å, 2 Ce at 3.03 Å
S ×4 at 0.0876 0.0000 0.7535; neighbours 2 Er at 2.75 Å, 3 Ce at 2.90–2.96 Å
S ×4 at 0.0077 0.0000 0.2411; neighbours 4 Er at 2.69–2.72 Å
S ×4 at 0.3503 0.0000 0.0927; neighbours 2 Er at 2.85 Å, 3 Ce at 2.91–2.96 Å
S ×4 at 0.4534 0.0000 0.0312; neighbours 3 Er at 2.70 Å, 2 Ce at 3.02 Å
S ×4 at 0.1689 0.0000 0.1515; neighbours 3 Er at 2.63–2.72 Å, 1 Ce at 2.91 Å
S ×4 at 0.2552 0.0000 0.1188; neighbours 4 Er at 2.63–2.81 Å
S ×4 at 0.1888 0.0000 0.6915; neighbours 3 Er at 2.74–2.86 Å, 2 Ce at 2.96 Å
S ×4 at 0.4428 0.0000 0.4930; neighbours 3 Er at 2.62–2.64 Å, 1 Ce at 3.29 Å
S ×4 at 0.1354 0.0000 0.4517; neighbours 3 Er at 2.72–2.77 Å, 2 Ce at 2.98 Å
S ×4 at 0.2795 0.0000 0.5905; neighbours 4 Er at 2.66–2.74 Å
Volume 860.0 Å³ per formula unit, formation energy -90.40 eV per formula unit

---

KCeEuWO6
Space group P4_2 (No. 77), 40 atoms in the conventional cell
Cell: a = 8.400 Å, c = 8.309 Å
K ×2 at 0.5000 0.5000 0.4954; neighbours 12 O at 2.69–3.27 Å
K ×2 at 0.0000 0.0000 0.4972; neighbours 12 O at 2.70–3.25 Å
Ce ×4 at 0.2448 0.7446 0.2566; neighbours 6 O at 2.27–2.43 Å
Eu ×2 at 0.5000 0.0000 0.0576; neighbours 8 O at 2.46–2.78 Å
Eu ×2 at 0.0000 0.5000 0.9985; neighbours 8 O at 2.67–2.71 Å
W ×4 at 0.7480 0.2478 0.7512; neighbours 6 O at 1.89–1.97 Å
O ×4 at 0.7091 0.2090 0.9712; neighbours 1 W at 1.89 Å, 1 Ce at 2.43 Å, 1 Eu at 2.59 Å, 2 K at 3.02 Å
O ×4 at 0.7057 0.7941 0.0240; neighbours 1 W at 1.97 Å, 1 Ce at 2.27 Å, 1 Eu at 2.46 Å, 2 K at 3.02 Å
O ×4 at 0.7615 0.4786 0.7870; neighbours 1 W at 1.96 Å, 1 Ce at 2.34 Å, 2 Eu at 2.67–2.77 Å, 2 K at 2.80–3.27 Å
O ×4 at 0.7473 0.5278 0.1999; neighbours 1 W at 1.90 Å, 1 Ce at 2.34 Å, 2 K at 2.69–3.22 Å, 1 Eu at 2.71 Å
O ×4 at 0.9786 0.2590 0.7865; neighbours 1 W at 1.96 Å, 1 Ce at 2.34 Å, 2 Eu at 2.69–2.78 Å, 2 K at 2.80–3.25 Å
O ×4 at 0.0278 0.2498 0.1993; neighbours 1 W at 1.90 Å, 1 Ce at 2.34 Å, 1 Eu at 2.69 Å, 2 K at 2.70–3.25 Å
Volume 146.6 Å³ per formula unit, formation energy -28.94 eV per formula unit
Same arrangement of atoms: KPrEuWO6, KSrNdWO6, BaCaTbSnO6, KSmEuSbO6

---

SrNiCeEuO6
Space group P1 (No. 1), 40 atoms in the conventional cell
Cell: a = 7.920 Å, b = 7.951 Å, c = 8.367 Å, α = 89.71 °, β = 89.86 °, γ = 89.52 °
Sr ×1 at 0.5001 0.0146 0.4881; neighbours 10 O at 2.60–3.10 Å
Sr ×1 at 0.0002 0.4985 0.5194; neighbours 10 O at 2.54–3.00 Å
Sr ×1 at 0.9990 0.0018 0.5041; neighbours 10 O at 2.44–3.39 Å
Sr ×1 at 0.5021 0.0039 0.9851; neighbours 10 O at 2.64–3.07 Å
Ce ×1 at 0.7359 0.7375 0.7431; neighbours 6 O at 2.13–2.25 Å
Ce ×1 at 0.7669 0.2314 0.2458; neighbours 6 O at 2.12–2.30 Å
Ce ×1 at 0.2578 0.2619 0.7514; neighbours 6 O at 2.16–2.24 Å
Ce ×1 at 0.2430 0.7719 0.2565; neighbours 6 O at 2.13–2.32 Å
Eu ×1 at 0.5015 0.5004 0.0062; neighbours 8 O at 2.29–2.86 Å
Eu ×1 at 0.9990 0.5346 0.0301; neighbours 10 O at 2.40–3.28 Å
Eu ×1 at 0.0003 0.9975 0.9258; neighbours 8 O at 2.26–2.83 Å
Eu ×1 at 0.5010 0.4945 0.4254; neighbours 8 O at 2.27–2.81 Å
Ni ×1 at 0.2514 0.2606 0.2404; neighbours 6 O at 1.86–2.24 Å
Ni ×1 at 0.2468 0.7474 0.7589; neighbours 6 O at 1.89–2.22 Å
Ni ×1 at 0.7493 0.7421 0.2462; neighbours 6 O at 1.88–2.17 Å
Ni ×1 at 0.7515 0.2508 0.7609; neighbours 6 O at 1.89–2.26 Å
O ×1 at 0.2347 0.0339 0.3051; neighbours 1 Ni at 1.88 Å, 1 Ce at 2.13 Å, 2 Sr at 2.51–2.61 Å
O ×1 at 0.2783 0.9826 0.7242; neighbours 1 Ni at 1.91 Å, 1 Ce at 2.24 Å, 3 Sr at 2.65–2.88 Å, 1 Eu at 2.77 Å
O ×1 at 0.7652 0.9683 0.3064; neighbours 1 Ni at 1.88 Å, 1 Ce at 2.15 Å, 2 Sr at 2.50–2.61 Å
O ×1 at 0.7167 0.0142 0.7217; neighbours 1 Ni at 1.93 Å, 1 Ce at 2.21 Å, 3 Sr at 2.60–2.88 Å, 1 Eu at 2.83 Å
O ×1 at 0.2024 0.1984 0.9996; neighbours 1 Ni at 2.11 Å, 1 Ce at 2.18 Å, 2 Eu at 2.36–3.12 Å, 1 Sr at 2.83 Å
O ×1 at 0.7938 0.1802 0.9982; neighbours 1 Ni at 2.09 Å, 1 Ce at 2.12 Å, 2 Eu at 2.26–3.28 Å, 1 Sr at 2.71 Å
O ×1 at 0.1817 0.7905 0.0042; neighbours 1 Ni at 2.14 Å, 1 Ce at 2.17 Å, 2 Eu at 2.27–2.51 Å, 1 Sr at 3.07 Å
O ×1 at 0.8137 0.7803 0.9969; neighbours 1 Ni at 2.17 Å, 1 Ce at 2.24 Å, 2 Eu at 2.36–2.45 Å, 1 Sr at 3.03 Å
O ×1 at 0.0240 0.3068 0.2756; neighbours 1 Ni at 1.86 Å, 1 Ce at 2.14 Å, 2 Sr at 2.56–3.09 Å, 1 Eu at 2.74 Å
O ×1 at 0.9796 0.7002 0.2836; neighbours 1 Ni at 1.88 Å, 1 Ce at 2.18 Å, 1 Eu at 2.51 Å, 2 Sr at 2.54–3.04 Å
O ×1 at 0.9821 0.2149 0.7120; neighbours 1 Ni at 1.89 Å, 1 Ce at 2.24 Å, 2 Sr at 2.44–2.77 Å, 1 Eu at 2.48 Å
O ×1 at 0.0142 0.7813 0.7080; neighbours 1 Ni at 1.91 Å, 1 Ce at 2.25 Å, 2 Sr at 2.44–2.76 Å, 1 Eu at 2.51 Å
O ×1 at 0.2817 0.4925 0.1876; neighbours 1 Ni at 1.91 Å, 3 Eu at 2.31–2.64 Å, 1 Ce at 2.32 Å
O ×1 at 0.2017 0.5219 0.8174; neighbours 1 Ni at 1.89 Å, 1 Ce at 2.18 Å, 2 Eu at 2.40–2.86 Å, 1 Sr at 2.97 Å
O ×1 at 0.7210 0.5109 0.1881; neighbours 1 Ni at 1.92 Å, 1 Ce at 2.30 Å, 3 Eu at 2.32–2.64 Å
O ×1 at 0.7958 0.4779 0.8217; neighbours 1 Ni at 1.91 Å, 1 Ce at 2.21 Å, 2 Eu at 2.42–2.80 Å, 1 Sr at 3.00 Å
O ×1 at 0.2996 0.3084 0.4997; neighbours 1 Ce at 2.16 Å, 1 Ni at 2.24 Å, 1 Eu at 2.27 Å, 2 Sr at 2.81 Å
O ×1 at 0.7054 0.2984 0.4982; neighbours 1 Ce at 2.23 Å, 1 Ni at 2.26 Å, 1 Eu at 2.32 Å, 3 Sr at 2.79–3.30 Å
O ×1 at 0.2991 0.6959 0.5028; neighbours 1 Ce at 2.19 Å, 1 Ni at 2.22 Å, 1 Eu at 2.35 Å, 3 Sr at 2.85–3.39 Å
O ×1 at 0.7017 0.6841 0.4957; neighbours 1 Ce at 2.13 Å, 1 Ni at 2.17 Å, 1 Eu at 2.28 Å, 2 Sr at 2.78–3.06 Å
O ×1 at 0.4877 0.2422 0.2118; neighbours 1 Ni at 1.89 Å, 1 Ce at 2.23 Å, 2 Eu at 2.67–2.70 Å, 2 Sr at 2.69–2.93 Å
O ×1 at 0.5160 0.7631 0.2073; neighbours 1 Ni at 1.88 Å, 1 Ce at 2.20 Å, 2 Sr at 2.66–3.10 Å, 2 Eu at 2.69–2.81 Å
O ×1 at 0.5233 0.2865 0.8200; neighbours 1 Ni at 1.89 Å, 1 Ce at 2.19 Å, 1 Eu at 2.32 Å, 1 Sr at 2.64 Å
O ×1 at 0.4746 0.7174 0.8267; neighbours 1 Ni at 1.91 Å, 1 Ce at 2.19 Å, 1 Eu at 2.29 Å, 1 Sr at 2.65 Å
Volume 131.7 Å³ per formula unit, formation energy -27.74 eV per formula unit

---

SrCeEuSbO6
Space group P-4n2 (No. 118), 20 atoms in the conventional cell
Cell: a = 5.878 Å, c = 8.549 Å
Sr ×2 at 0.0000 0.5000 0.2500; neighbours 8 O at 2.63–2.94 Å
Ce ×2 at 0.5000 0.5000 0.0000; neighbours 6 O at 2.29–2.33 Å
Eu ×2 at 0.5000 0.0000 0.2500; neighbours 8 O at 2.63–2.94 Å
Sb ×2 at 0.5000 0.5000 0.5000; neighbours 6 O at 1.98 Å
O ×4 at 0.5000 0.5000 0.2684; neighbours 1 Sb at 1.98 Å, 1 Ce at 2.29 Å, 2 Eu at 2.94 Å, 2 Sr at 2.94 Å
O ×8 at 0.8385 0.7049 0.0002; neighbours 1 Sb at 1.98 Å, 1 Ce at 2.33 Å, 1 Sr at 2.63 Å, 1 Eu at 2.63 Å
Volume 147.7 Å³ per formula unit, formation energy -29.11 eV per formula unit
Same arrangement of atoms: NaCaCeBiO6

---

CeEu2WO6
Space group P2_1/c (No. 14), 20 atoms in the conventional cell
Cell: a = 5.843 Å, b = 5.980 Å, c = 10.048 Å, β = 124.77 °
Ce ×2 at 0.0000 0.0000 0.5000; neighbours 6 O at 2.32–2.36 Å
Eu ×4 at 0.2678 0.0466 0.2506; neighbours 8 O at 2.49–3.02 Å
W ×2 at 0.5000 0.0000 0.0000; neighbours 6 O at 1.95–2.01 Å
O ×4 at 0.2792 0.8080 0.0506; neighbours 1 W at 2.00 Å, 1 Ce at 2.32 Å, 3 Eu at 2.50–3.02 Å
O ×4 at 0.6263 0.7710 0.4406; neighbours 1 W at 2.01 Å, 1 Ce at 2.35 Å, 3 Eu at 2.49–3.00 Å
O ×4 at 0.8235 0.9679 0.2229; neighbours 1 W at 1.95 Å, 1 Ce at 2.36 Å, 2 Eu at 2.49–2.62 Å
Volume 144.2 Å³ per formula unit, formation energy -30.41 eV per formula unit

---

CeEu2WO6
Space group Fm-3m (No. 225), 40 atoms in the conventional cell
Cell: a = 8.431 Å
Ce ×4 at 0.5000 0.5000 0.0000; neighbours 6 O at 2.27 Å
Eu ×8 at 0.7500 0.2500 0.7500; neighbours 12 O at 2.99 Å
W ×4 at 0.5000 0.0000 0.0000; neighbours 6 O at 1.95 Å
O ×24 at 0.2689 0.0000 0.0000; neighbours 1 W at 1.95 Å, 1 Ce at 2.27 Å, 4 Eu at 2.99 Å
Volume 149.8 Å³ per formula unit, formation energy -29.31 eV per formula unit
Same arrangement of atoms: Cs2NaYCl6, Cs2KAgF6, K2ErAuCl6, RbK2TlBr6

---

CeEu2ZrO6
Space group P2_1/c (No. 14), 20 atoms in the conventional cell
Cell: a = 5.849 Å, b = 5.981 Å, c = 10.169 Å, β = 124.94 °
Ce ×2 at 0.0000 0.0000 0.5000; neighbours 6 O at 2.24 Å
Eu ×4 at 0.2618 0.0445 0.2496; neighbours 8 O at 2.46–2.99 Å
Zr ×2 at 0.5000 0.0000 0.0000; neighbours 6 O at 2.10 Å
O ×4 at 0.8403 0.9643 0.2410; neighbours 1 Zr at 2.10 Å, 1 Ce at 2.24 Å, 2 Eu at 2.46–2.59 Å
O ×4 at 0.2648 0.8024 0.0518; neighbours 1 Zr at 2.10 Å, 1 Ce at 2.24 Å, 3 Eu at 2.49–2.98 Å
O ×4 at 0.6404 0.7870 0.4455; neighbours 1 Zr at 2.11 Å, 1 Ce at 2.24 Å, 3 Eu at 2.49–2.99 Å
Volume 145.8 Å³ per formula unit, formation energy -35.73 eV per formula unit